# SnS2 with sulfides of the alkali metals (computed, ±8 kcal/mol)

{"element": "Na", "reaction": "3 Na2S + 2 SnS2 → Na6Sn2S7", "energy per formula unit of product (kcal/mol)": "−44"}
{"element": "K", "reaction": "3 K2S + 2 SnS2 → K6Sn2S7", "energy per formula unit of product (kcal/mol)": "−80"}
{"element": "Rb", "reaction": "3 Rb2S + 2 SnS2 → Rb6Sn2S7", "energy per formula unit of product (kcal/mol)": "−93"}

* * *

# SnSe2 with selenides of the alkali metals (±30 kJ/mol)

- Li: reaction 2 Li2Se + SnSe2 → Li4SnSe4, energy per formula unit of product -19 kJ/mol, change in volume 10.5 %
- Na: reaction 2 Na2Se + SnSe2 → Na4SnSe4, energy per formula unit of product -93 kJ/mol, change in volume 2.9 %
- K: reaction 2 K2Se + SnSe2 → K4SnSe4, energy per formula unit of product -171 kJ/mol, change in volume 2.3 %

* * *

# ThF4 with fluorides of the alkali metals (±1.5 kcal/mol)

element  reaction                 reaction energy per formula unit formed (kcal/mol)  change in volume (%)
Na       2 NaF + ThF4 -> Na2ThF6  -12                                                 -10.6
K        2 KF + ThF4 -> K2ThF6    -26                                                 -10.3
Rb       2 RbF + ThF4 -> Rb2ThF6  -29                                                 -9.9

* * *

# ThF4 with fluorides of the alkali metals (±8 kJ/mol)

element: Na, K, Rb
reaction: NaF + 2 ThF4 ⟶ NaTh2F9, KF + 2 ThF4 ⟶ KTh2F9, RbF + 2 ThF4 ⟶ RbTh2F9
energy per formula unit of product (kJ/mol): -46, -102, -110
change in volume (%): -13.1, -9.3, -10.1

* * *

# TiO2 with oxides of the alkali metals (±0.3 eV)

- Li: reaction Li2O + 6 TiO2 = Li2Ti6O13, reaction energy per formula unit formed -0.56 eV
- Na: reaction Na2O + 6 TiO2 = Na2Ti6O13, reaction energy per formula unit formed -2.33 eV
- K: reaction K2O + 6 TiO2 = K2Ti6O13, reaction energy per formula unit formed -3.84 eV
- Rb: reaction Rb2O + 6 TiO2 = Rb2Ti6O13, reaction energy per formula unit formed -3.93 eV

* * *

# TiO2 with oxides of the alkali metals (±14 kJ/mol)

element,reaction,reaction energy per formula unit formed (kJ/mol)
Li,2 Li2O + TiO2 ⟶ Li4TiO4,-122
Na,2 Na2O + TiO2 ⟶ Na4TiO4,-256
K,2 K2O + TiO2 ⟶ K4TiO4,-335
Rb,2 Rb2O + TiO2 ⟶ Rb4TiO4,-349